Crystal structures (computed, ±0.07 eV/atom)

### TiAs
Space group P6_3/mmc (No. 194), 4 atoms in the conventional cell
Cell: a = 3.551 Å, c = 6.415 Å
Ti ×2; neighbours 6 As at 2.60 Å, 12 Ti at 3.55–3.81 Å
As ×2; neighbours 6 Ti at 2.60 Å
Volume 35.0 Å³ per formula unit, formation energy -0.780 eV/atom

---

### NiUH14O9F4
Space group P2_1/c (No. 14), 116 atoms in the conventional cell
Cell: a = 9.982 Å, b = 9.377 Å, c = 11.916 Å, β = 96.12 °
U ×4; neighbours 2 O at 1.79 Å, 5 F at 2.24–2.40 Å
Ni ×4; neighbours 6 O at 2.03–2.08 Å
H ×4; neighbours 1 O at 0.98 Å
H ×4; neighbours 1 O at 0.98 Å
H ×4; neighbours 1 O at 0.97 Å
H ×4; neighbours 1 O at 0.98 Å
H ×4; neighbours 1 O at 0.98 Å
H ×4; neighbours 1 O at 0.98 Å
H ×4; neighbours 1 O at 0.97 Å
H ×4; neighbours 1 O at 0.98 Å
H ×4; neighbours 1 O at 0.97 Å
H ×4; neighbours 1 O at 0.97 Å
H ×4; neighbours 1 O at 0.99 Å
H ×4; neighbours 1 O at 0.98 Å
H ×4; neighbours 1 O at 0.98 Å
H ×4; neighbours 1 O at 0.98 Å
O ×4; neighbours 2 H at 0.97 Å, 1 Ni at 2.03 Å
O ×4; neighbours 2 H at 0.98 Å, 1 Ni at 2.08 Å
O ×4; neighbours 2 H at 0.97 Å, 1 Ni at 2.04 Å
O ×4; neighbours 1 U at 1.79 Å
O ×4; neighbours 1 U at 1.79 Å
O ×4; neighbours 2 H at 0.98 Å, 1 Ni at 2.06 Å
O ×4; neighbours 2 H at 0.97 Å
O ×4; neighbours 2 H at 0.98 Å, 1 Ni at 2.07 Å
O ×4; neighbours 2 H at 0.97 Å, 1 Ni at 2.05 Å
F ×4; neighbours 1 U at 2.27 Å
F ×4; neighbours 1 U at 2.24 Å
F ×4; neighbours 2 U at 2.37–2.40 Å
F ×4; neighbours 1 U at 2.25 Å
Volume 277.3 Å³ per formula unit, formation energy -1.659 eV/atom

---

### CoPdN5Cl5O
Space group P2_1/c (No. 14), 52 atoms in the conventional cell
Cell: a = 6.791 Å, b = 10.180 Å, c = 14.978 Å, β = 100.53 °
Co ×4; neighbours 3 N at 1.70–1.95 Å, 1 Cl at 2.30 Å
Pd ×2; neighbours 4 Cl at 2.36–2.42 Å
Pd ×2; neighbours 4 Cl at 2.29–2.30 Å
N ×4; neighbours 1 O at 1.14 Å, 1 Co at 1.72 Å
N ×4; neighbours 2 Cl at 1.72–1.82 Å, 1 Co at 1.95 Å
N ×4; neighbours 1 Cl at 1.62 Å, 1 Co at 1.70 Å
N ×4; neighbours 1 N at 1.10 Å
N ×4; neighbours 1 N at 1.10 Å
Cl ×4; neighbours 1 Pd at 2.29 Å
Cl ×4; neighbours 1 Co at 2.30 Å, 1 Pd at 2.36 Å
Cl ×4; neighbours 1 N at 1.72 Å
Cl ×4; neighbours 1 N at 1.82 Å, 1 Pd at 2.30 Å
Cl ×4; neighbours 1 N at 1.62 Å, 1 Pd at 2.42 Å
O ×4; neighbours 1 N at 1.14 Å
Volume 254.5 Å³ per formula unit, formation energy 0.248 eV/atom

---

### Co4NiSb12
Space group Im-3 (No. 204), 34 atoms in the conventional cell
Cell: a = 9.001 Å
Co ×8; neighbours 6 Sb at 2.51 Å
Ni ×2
Sb ×24; neighbours 2 Co at 2.51 Å, 2 Sb at 2.83–3.06 Å
Volume 364.6 Å³ per formula unit, formation energy -0.089 eV/atom

---

### CaH5P2NO7
Space group P2_1/c (No. 14), 128 atoms in the conventional cell
Cell: a = 7.221 Å, b = 17.639 Å, c = 12.704 Å, β = 124.16 °
Ca ×4; neighbours 7 O at 2.30–2.62 Å
Ca ×4; neighbours 7 O at 2.27–2.59 Å
P ×4; neighbours 4 O at 1.50–1.62 Å
P ×4; neighbours 4 O at 1.48–1.59 Å
P ×4; neighbours 4 O at 1.51–1.61 Å
P ×4; neighbours 4 O at 1.49–1.61 Å
H ×4; neighbours 1 N at 1.03 Å
H ×4; neighbours 1 N at 1.03 Å
H ×4; neighbours 1 O at 0.99 Å
H ×4; neighbours 1 N at 1.04 Å
H ×4; neighbours 1 O at 1.03 Å
H ×4; neighbours 1 N at 1.03 Å
H ×4; neighbours 1 N at 1.03 Å
H ×4; neighbours 1 N at 1.03 Å
H ×4; neighbours 1 N at 1.02 Å
H ×4; neighbours 1 N at 1.02 Å
N ×4; neighbours 4 H at 1.02 Å
N ×4; neighbours 4 H at 1.02 Å
O ×4; neighbours 1 H at 1.03 Å, 1 P at 1.59 Å
O ×4; neighbours 1 P at 1.48 Å, 1 Ca at 2.29 Å
O ×4; neighbours 1 H at 0.99 Å, 1 P at 1.58 Å
O ×4; neighbours 1 P at 1.51 Å, 2 Ca at 2.52–2.62 Å
O ×4; neighbours 1 P at 1.50 Å, 1 Ca at 2.38 Å
O ×4; neighbours 1 P at 1.50 Å, 1 Ca at 2.30 Å
O ×4; neighbours 2 P at 1.59–1.62 Å
O ×4; neighbours 1 P at 1.51 Å, 2 Ca at 2.27–2.39 Å
O ×4; neighbours 1 P at 1.49 Å, 2 Ca at 2.39–2.59 Å
O ×4; neighbours 1 P at 1.53 Å
O ×4; neighbours 2 P at 1.61 Å
O ×4; neighbours 1 P at 1.50 Å, 2 Ca at 2.43–2.56 Å
O ×4; neighbours 1 P at 1.50 Å, 1 Ca at 2.29 Å
O ×4; neighbours 1 P at 1.52 Å, 2 Ca at 2.34–2.42 Å
Volume 167.4 Å³ per formula unit, formation energy -1.962 eV/atom

---

### Ba2CaPd3O6
Space group Fmmm (No. 69), 96 atoms in the conventional cell
Cell: a = 8.715 Å, b = 11.421 Å, c = 14.917 Å
Ba ×8; neighbours 8 O at 2.74–2.78 Å
Ba ×8; neighbours 10 O at 2.82–3.38 Å
Ca ×8; neighbours 6 O at 2.36–2.42 Å
Pd ×16; neighbours 4 O at 2.03 Å
Pd ×8; neighbours 4 O at 2.03 Å
O ×32; neighbours 2 Pd at 2.03 Å, 1 Ca at 2.36 Å, 3 Ba at 2.74–3.38 Å
O ×16; neighbours 2 Pd at 2.03 Å, 1 Ca at 2.42 Å, 3 Ba at 2.78–3.17 Å
Volume 185.6 Å³ per formula unit, formation energy -1.923 eV/atom

---

### Ho2S3O12
Space group R-3c (No. 167), 102 atoms in the conventional cell
Cell: a = 9.186 Å, c = 23.355 Å
Ho ×12; neighbours 6 O at 2.22 Å
S ×18; neighbours 4 O at 1.46 Å
O ×36; neighbours 1 S at 1.46 Å, 1 Ho at 2.22 Å
O ×36; neighbours 1 S at 1.46 Å, 1 Ho at 2.23 Å
Volume 284.5 Å³ per formula unit, formation energy -2.412 eV/atom

---

### YZrO3
Space group C2 (No. 5), 80 atoms in the conventional cell
Cell: a = 14.590 Å, b = 10.239 Å, c = 10.288 Å, β = 134.81 °
Y ×4; neighbours 6 O at 2.19–2.35 Å
Y ×4; neighbours 6 O at 2.20–2.35 Å
Y ×2; neighbours 6 O at 2.23–2.27 Å
Y ×2; neighbours 6 O at 2.20–2.28 Å
Y ×4; neighbours 6 O at 2.18–2.35 Å
Zr ×4; neighbours 6 O at 2.11–2.25 Å
Zr ×4; neighbours 6 O at 2.07–2.26 Å
Zr ×2; neighbours 6 O at 2.08–2.44 Å
Zr ×2; neighbours 6 O at 2.07–2.36 Å
Zr ×4; neighbours 6 O at 2.08–2.24 Å
O ×4; neighbours 2 Zr at 2.14–2.26 Å, 2 Y at 2.19–2.34 Å
O ×4; neighbours 2 Zr at 2.07–2.19 Å, 2 Y at 2.26–2.31 Å
O ×4; neighbours 3 Zr at 2.08–2.26 Å, 1 Y at 2.26 Å
O ×4; neighbours 2 Zr at 2.07 Å, 2 Y at 2.25–2.35 Å
O ×4; neighbours 2 Zr at 2.17–2.24 Å, 2 Y at 2.23–2.34 Å
O ×4; neighbours 2 Zr at 2.14–2.24 Å, 2 Y at 2.32–2.35 Å
O ×4; neighbours 3 Zr at 2.16–2.36 Å, 1 Y at 2.35 Å
O ×4; neighbours 3 Zr at 2.15–2.44 Å, 1 Y at 2.20 Å
O ×4; neighbours 1 Zr at 2.19 Å, 3 Y at 2.25–2.30 Å
O ×4; neighbours 2 Zr at 2.09–2.25 Å, 2 Y at 2.25–2.28 Å
O ×4; neighbours 1 Zr at 2.14 Å, 3 Y at 2.18–2.29 Å
O ×4; neighbours 1 Zr at 2.21 Å, 3 Y at 2.23–2.33 Å
Volume 68.2 Å³ per formula unit, formation energy -3.639 eV/atom